## Relaxed crystal structure (computed, ±0.7 kcal/mol per atom)

AgFeO2
Space group P6_3/mmc (No. 194), 8 atoms in the conventional cell
Cell: a = 3.021 Å, c = 12.348 Å
Fe ×2 at 0.0000 0.0000 0.5000; neighbours 6 O at 2.02 Å
Ag ×2 at 0.6667 0.3333 0.7500; neighbours 2 O at 2.07 Å
O ×4 at 0.3333 0.6667 0.4174; neighbours 3 Fe at 2.02 Å, 1 Ag at 2.07 Å
Volume 48.8 Å³ per formula unit, formation energy -107 kcal/mol
Same arrangement of atoms: AgScO2, CrAuO2, GaAuO2, GaPtO2

---

## Relaxed crystal structure (±0.05 eV per atom)

### Zr2Pd
Space group I4/mmm (No. 139), 6 atoms in the conventional cell
Cell: a = 3.309 Å, c = 10.761 Å
Zr ×4 at 0.0000 0.0000 0.6562; neighbours 5 Pd at 2.88–3.70 Å, 9 Zr at 3.09–3.36 Å
Pd ×2 at 0.0000 0.0000 0.0000; neighbours 10 Zr at 2.88–3.70 Å, 4 Pd at 3.31 Å
Volume 58.9 Å³ per formula unit, formation energy -1.51 eV per formula unit
Same arrangement of atoms: Hf2Pd, Ti2Rh, Re2Al, Ti2Pd